# Relaxed crystal structures (computed, from a machine-learned potential, ±0.9 kcal/mol per atom)

CuVUO10
Space group P2_1/c (No. 14), 52 atoms in the conventional cell
Cell: a = 9.159 Å, b = 8.394 Å, c = 10.879 Å, β = 103.57 °
U ×4 at 0.5009 0.4885 0.1832; neighbours 7 O at 1.79–2.44 Å
V ×4 at 0.4316 0.6529 0.4443; neighbours 5 O at 1.67–1.93 Å
Cu ×4 at 0.0710 0.5444 0.4045; neighbours 4 O at 1.77–1.96 Å
O ×4 at 0.4739 0.7148 0.2962; neighbours 1 V at 1.82 Å, 2 U at 2.31 Å
O ×4 at 0.3004 0.0151 0.2886; neighbours 1 U at 1.79 Å
O ×4 at 0.3011 0.4668 0.1478; neighbours 1 U at 1.79 Å
O ×4 at 0.4916 0.9514 0.0997; neighbours 2 V at 1.87–1.93 Å, 1 U at 2.37 Å
O ×4 at 0.5152 0.3402 0.9933; neighbours 1 V at 1.74 Å, 2 U at 2.37–2.44 Å
O ×4 at 0.7560 0.1493 0.0959; neighbours 1 V at 1.67 Å, 1 Cu at 1.81 Å
O ×4 at 0.9067 0.4503 0.4290; neighbours 2 Cu at 1.77 Å
O ×4 at 0.0152 0.5036 0.2218; neighbours 1 O at 1.31 Å, 1 Cu at 1.96 Å
O ×4 at 0.0767 0.1244 0.4533; neighbours 1 O at 1.23 Å
O ×4 at 0.0231 0.1376 0.3387; neighbours 2 O at 1.23–1.31 Å
Volume 203.3 Å³ per formula unit, formation energy -460 kcal/mol

CuVO2
Space group P6_3/mmc (No. 194), 8 atoms in the conventional cell
Cell: a = 3.006 Å, c = 11.440 Å
V ×2 at 0.0000 0.0000 0.5000; neighbours 6 O at 2.01 Å
Cu ×2 at 0.3333 0.6667 0.2500; neighbours 2 O at 1.84 Å
O ×4 at 0.3333 0.6667 0.0891; neighbours 1 Cu at 1.84 Å, 3 V at 2.01 Å
Volume 44.8 Å³ per formula unit, formation energy -172 kcal/mol
Same arrangement of atoms: AgScO2, CrAuO2, CuCrO2, GdYO2

CuVO3
Space group R-3 (No. 148), 30 atoms in the conventional cell
Cell: a = 4.929 Å, c = 14.030 Å
V ×6 at 0.3333 0.6667 0.0219; neighbours 6 O at 1.78–2.06 Å
Cu ×6 at 0.0000 0.0000 0.1419; neighbours 6 O at 2.03–2.23 Å
O ×18 at 0.3710 0.0090 0.0763; neighbours 2 V at 1.78–2.06 Å, 2 Cu at 2.03–2.23 Å
Volume 49.2 Å³ per formula unit, formation energy -212 kcal/mol
Same arrangement of atoms: NiTiO3, CaSnO3, ZnTiO3, FeTiO3

Cu3V2O9
Space group P2_1/m (No. 11), 28 atoms in the conventional cell
Cell: a = 7.503 Å, b = 6.474 Å, c = 7.702 Å, β = 93.29 °
V ×2 at 0.3401 0.2500 0.7092; neighbours 4 O at 1.64–1.77 Å
V ×2 at 0.2734 0.2500 0.1579; neighbours 4 O at 1.66–1.76 Å
Cu ×2 at 0.0000 0.0000 0.5000; neighbours 4 O at 1.87–1.96 Å
Cu ×2 at 0.8347 0.2500 0.7973; neighbours 5 O at 1.76–2.33 Å
Cu ×2 at 0.6833 0.2500 0.4158; neighbours 5 O at 1.91–2.18 Å
O ×2 at 0.9007 0.2500 0.5681; neighbours 4 Cu at 1.86–1.95 Å
O ×4 at 0.7644 0.9654 0.3790; neighbours 1 V at 1.72 Å, 2 Cu at 1.96 Å
O ×2 at 0.5495 0.2500 0.6602; neighbours 1 V at 1.64 Å, 2 Cu at 2.18–2.33 Å
O ×4 at 0.1472 0.4657 0.1987; neighbours 1 V at 1.73 Å, 1 Cu at 1.85 Å
O ×2 at 0.4654 0.2500 0.2757; neighbours 1 V at 1.66 Å, 1 Cu at 1.91 Å
O ×2 at 0.3232 0.2500 0.9377; neighbours 2 V at 1.76 Å
O ×2 at 0.7790 0.2500 0.0162; neighbours 1 Cu at 1.76 Å
Volume 186.8 Å³ per formula unit, formation energy -446 kcal/mol


# Relaxed crystal structures (±0.03 eV per atom)

### CuV6O15
Space group P1 (No. 1), 44 atoms in the conventional cell
Cell: a = 7.228 Å, b = 7.717 Å, c = 10.020 Å, α = 105.55 °, β = 90.38 °, γ = 103.35 °
V ×1 at 0.3614 0.4193 0.5944; neighbours 5 O at 1.60–1.99 Å
V ×1 at 0.8583 0.4348 0.5971; neighbours 6 O at 1.61–2.72 Å
V ×1 at 0.6399 0.5831 0.4091; neighbours 5 O at 1.60–1.97 Å
V ×1 at 0.1439 0.5690 0.4055; neighbours 5 O at 1.61–1.96 Å
V ×1 at 0.4437 0.7851 0.8816; neighbours 6 O at 1.64–2.33 Å
V ×1 at 0.9457 0.7805 0.8792; neighbours 6 O at 1.61–2.34 Å
V ×1 at 0.5612 0.2389 0.1309; neighbours 6 O at 1.62–2.27 Å
V ×1 at 0.0562 0.2305 0.1255; neighbours 6 O at 1.60–2.32 Å
V ×1 at 0.3298 0.3339 0.9107; neighbours 6 O at 1.61–2.21 Å
V ×1 at 0.8300 0.3250 0.9033; neighbours 6 O at 1.58–2.33 Å
V ×1 at 0.6678 0.6633 0.0863; neighbours 6 O at 1.62–2.20 Å
V ×1 at 0.1681 0.6715 0.0937; neighbours 6 O at 1.58–2.32 Å
Cu ×1 at 0.3044 0.9621 0.6305; neighbours 4 O at 1.88–2.17 Å
Cu ×1 at 0.7021 0.0383 0.3688; neighbours 4 O at 1.88–2.16 Å
O ×1 at 0.6813 0.7285 0.9119; neighbours 3 V at 1.91–1.94 Å
O ×1 at 0.1816 0.7299 0.9160; neighbours 3 V at 1.89–1.95 Å
O ×1 at 0.3104 0.2620 0.0866; neighbours 3 V at 1.86–1.98 Å
O ×1 at 0.8195 0.2585 0.0815; neighbours 3 V at 1.84–1.98 Å
O ×1 at 0.3254 0.1980 0.5474; neighbours 1 V at 1.60 Å, 1 Cu at 2.17 Å
O ×1 at 0.7895 0.2117 0.5422; neighbours 1 V at 1.61 Å, 1 Cu at 1.89 Å
O ×1 at 0.6760 0.8041 0.4528; neighbours 1 V at 1.60 Å, 1 Cu at 2.16 Å
O ×1 at 0.2141 0.7920 0.4564; neighbours 1 V at 1.61 Å, 1 Cu at 1.89 Å
O ×1 at 0.3696 0.4763 0.7774; neighbours 3 V at 1.76–2.26 Å
O ×1 at 0.8693 0.4814 0.7801; neighbours 3 V at 1.77–2.19 Å
O ×1 at 0.6297 0.5183 0.2227; neighbours 3 V at 1.80–2.04 Å
O ×1 at 0.1278 0.5140 0.2202; neighbours 3 V at 1.79–2.08 Å
O ×1 at 0.4363 0.8127 0.7255; neighbours 1 V at 1.64 Å, 1 Cu at 2.06 Å
O ×1 at 0.9616 0.8055 0.7252; neighbours 2 V at 1.61–2.72 Å
O ×1 at 0.5649 0.1899 0.2785; neighbours 1 V at 1.62 Å, 1 Cu at 2.06 Å
O ×1 at 0.0376 0.1905 0.2738; neighbours 1 V at 1.60 Å
O ×1 at 0.4987 0.9993 0.9940; neighbours 2 V at 1.69–1.94 Å
O ×1 at 0.9994 0.9978 0.9943; neighbours 2 V at 1.72–1.87 Å
O ×1 at 0.2821 0.1325 0.7992; neighbours 1 V at 1.61 Å, 1 Cu at 1.88 Å
O ×1 at 0.7757 0.1298 0.7920; neighbours 1 V at 1.58 Å
O ×1 at 0.7153 0.8645 0.1990; neighbours 1 V at 1.62 Å, 1 Cu at 1.88 Å
O ×1 at 0.2223 0.8680 0.2037; neighbours 1 V at 1.58 Å
O ×1 at 0.3760 0.4996 0.4207; neighbours 3 V at 1.88–1.99 Å
O ×1 at 0.8797 0.5258 0.4301; neighbours 3 V at 1.89–1.98 Å
O ×1 at 0.6251 0.5036 0.5804; neighbours 3 V at 1.89–1.97 Å
O ×1 at 0.1225 0.4782 0.5711; neighbours 3 V at 1.89–1.96 Å
O ×1 at 0.5934 0.3749 0.9545; neighbours 4 V at 1.88–2.27 Å
O ×1 at 0.0910 0.3716 0.9466; neighbours 4 V at 1.84–2.32 Å
O ×1 at 0.4047 0.6204 0.0475; neighbours 4 V at 1.87–2.33 Å
O ×1 at 0.9069 0.6250 0.0519; neighbours 4 V at 1.84–2.34 Å
Volume 261.2 Å³ per formula unit, formation energy -49.36 eV per formula unit

### Cu5V2O10
Space group P2_1/c (No. 14), 68 atoms in the conventional cell
Cell: a = 8.375 Å, b = 6.059 Å, c = 16.141 Å, β = 108.09 °
V ×4 at 0.9318 0.7961 0.1008; neighbours 4 O at 1.66–1.77 Å
V ×4 at 0.7151 0.8134 0.3291; neighbours 4 O at 1.65–1.77 Å
Cu ×4 at 0.5613 0.5573 0.1023; neighbours 4 O at 1.91–2.02 Å
Cu ×4 at 0.7644 0.2573 0.4829; neighbours 5 O at 1.91–2.47 Å
Cu ×4 at 0.6598 0.3360 0.2870; neighbours 5 O at 1.92–2.39 Å
Cu ×4 at 0.5364 0.0514 0.0906; neighbours 5 O at 1.89–2.43 Å
Cu ×4 at 0.8707 0.2740 0.1787; neighbours 5 O at 1.90–2.25 Å
O ×4 at 0.9009 0.3178 0.3029; neighbours 1 V at 1.74 Å, 2 Cu at 1.96 Å
O ×4 at 0.9907 0.2439 0.4800; neighbours 1 V at 1.66 Å, 1 Cu at 1.91 Å
O ×4 at 0.7931 0.5893 0.1029; neighbours 1 V at 1.72 Å, 2 Cu at 1.95–2.25 Å
O ×4 at 0.8228 0.0506 0.0845; neighbours 1 V at 1.77 Å, 3 Cu at 1.95–2.43 Å
O ×4 at 0.9034 0.8243 0.3169; neighbours 1 V at 1.65 Å, 1 Cu at 1.90 Å
O ×4 at 0.6729 0.0420 0.3875; neighbours 1 V at 1.77 Å, 3 Cu at 1.98–2.39 Å
O ×4 at 0.6879 0.5645 0.3773; neighbours 1 V at 1.74 Å, 3 Cu at 1.97–2.47 Å
O ×4 at 0.5766 0.8224 0.2243; neighbours 1 V at 1.73 Å, 1 Cu at 1.93 Å
O ×4 at 0.6344 0.2873 0.1660; neighbours 4 Cu at 1.89–1.93 Å
O ×4 at 0.5330 0.2911 0.4766; neighbours 4 Cu at 1.90–2.07 Å
Volume 194.6 Å³ per formula unit, formation energy -24.67 eV per formula unit

### CuVO4
Space group P2_1/c (No. 14), 48 atoms in the conventional cell
Cell: a = 5.889 Å, b = 9.055 Å, c = 10.464 Å, β = 96.27 °
V ×4 at 0.1048 0.5764 0.7984; neighbours 5 O at 1.65–2.71 Å
V ×4 at 0.5070 0.8652 0.0878; neighbours 6 O at 1.61–2.26 Å
Cu ×4 at 0.7201 0.8274 0.8503; neighbours 5 O at 1.83–2.44 Å
Cu ×4 at 0.4007 0.9849 0.6294; neighbours 5 O at 1.80–2.32 Å
O ×4 at 0.0036 0.7519 0.3268; neighbours 1 V at 1.70 Å, 1 Cu at 1.86 Å
O ×4 at 0.6913 0.9839 0.5902; neighbours 1 V at 1.79 Å, 2 Cu at 1.80–2.32 Å
O ×4 at 0.2315 0.3152 0.4155; neighbours 1 V at 1.61 Å, 1 Cu at 2.44 Å
O ×4 at 0.1170 0.9727 0.6798; neighbours 1 V at 1.65 Å, 1 Cu at 1.81 Å
O ×4 at 0.5368 0.0872 0.0974; neighbours 1 Cu at 1.83 Å, 2 V at 1.98–2.02 Å
O ×4 at 0.4556 0.1609 0.7084; neighbours 2 Cu at 1.81–1.89 Å, 2 V at 2.13–2.71 Å
O ×4 at 0.8125 0.4739 0.3561; neighbours 2 V at 1.80–2.26 Å, 1 Cu at 1.88 Å
O ×4 at 0.3510 0.7914 0.5798; neighbours 1 V at 1.69 Å, 1 Cu at 1.84 Å
Volume 69.3 Å³ per formula unit, formation energy -8.58 eV per formula unit

### CuV3O8
Space group P1 (No. 1), 12 atoms in the conventional cell
Cell: a = 3.680 Å, b = 6.172 Å, c = 6.685 Å, α = 73.95 °, β = 89.97 °, γ = 73.16 °
V ×1 at 0.3867 0.2116 0.2551; neighbours 6 O at 1.65–2.63 Å
V ×1 at 0.6557 0.7719 0.7298; neighbours 6 O at 1.60–2.44 Å
V ×1 at 0.3000 0.3842 0.6776; neighbours 6 O at 1.66–2.18 Å
Cu ×1 at 0.6977 0.5958 0.3056; neighbours 6 O at 1.92–2.47 Å
O ×1 at 0.1265 0.7527 0.6812; neighbours 3 V at 1.74–2.18 Å
O ×1 at 0.2402 0.5101 0.3715; neighbours 2 Cu at 1.92 Å, 2 V at 1.97–2.12 Å
O ×1 at 0.3505 0.2851 0.9969; neighbours 2 V at 1.65–2.04 Å
O ×1 at 0.4331 0.1074 0.6657; neighbours 3 V at 1.66–2.63 Å
O ×1 at 0.5377 0.9136 0.3503; neighbours 2 V at 1.69–2.44 Å, 1 Cu at 1.98 Å
O ×1 at 0.6538 0.7305 0.9761; neighbours 1 V at 1.60 Å, 1 Cu at 2.12 Å
O ×1 at 0.7586 0.4705 0.6910; neighbours 3 V at 1.88–1.92 Å, 1 Cu at 2.47 Å
O ×1 at 0.8597 0.2665 0.2993; neighbours 2 V at 1.90 Å, 1 Cu at 1.96 Å
Volume 139.1 Å³ per formula unit, formation energy -24.88 eV per formula unit